Relaxed crystal structures (calculated, ±1.2 kcal/mol per atom)

Ta3V3Ni40B12
Space group R3m (No. 160), 174 atoms in the conventional cell
Cell: a = 7.416 Å, c = 36.327 Å
Ta ×3 at 0.6667 0.3333 0.3333
Ta ×3 at 0.3333 0.6667 0.1667
Ta ×3 at 0.3333 0.6667 0.0417
V ×3 at 0.6667 0.3333 0.2083
V ×3 at 0.0000 0.0000 0.1253
V ×3 at 0.3333 0.6667 0.2914
Ni ×18 at 0.3232 0.3332 0.3332
Ni ×18 at 0.9901 0.6665 0.1669
Ni ×9 at 0.7708 0.8854 0.0573
Ni ×9 at 0.1045 0.5523 0.2238
Ni ×9 at 0.2188 0.4375 0.1096
Ni ×9 at 0.5526 0.1052 0.2760
Ni ×9 at 0.9708 0.4854 0.0643
Ni ×9 at 0.3138 0.1569 0.2304
Ni ×3 at 0.6667 0.3333 0.1421
Ni ×3 at 0.0000 0.0000 0.3071
Ni ×9 at 0.3498 0.1749 0.1035
Ni ×9 at 0.6839 0.8419 0.2694
Ni ×3 at 0.6667 0.3333 0.0235
Ni ×3 at 0.0000 0.0000 0.1912
B ×9 at 0.8220 0.6440 0.0445
B ×9 at 0.1548 0.3095 0.2113
B ×9 at 0.9763 0.4882 0.1223
B ×9 at 0.3104 0.1552 0.2885
Volume 576.8 Å³ per formula unit, formation energy -439 kcal/mol

TbNi12B6
Space group R-3m (No. 166), 57 atoms in the conventional cell
Cell: a = 9.467 Å, c = 7.331 Å
Tb ×3 at 0.3333 0.6667 0.6667
Ni ×18 at 0.3698 0.0000 0.5000
Ni ×18 at 0.1776 0.0888 0.6360
B ×18 at 0.7090 0.8545 0.6187
Volume 189.7 Å³ per formula unit, formation energy -161 kcal/mol

Relaxed crystal structures (±0.05 eV per atom)

### Tb2NiB10
Space group Pbam (No. 55), 26 atoms in the conventional cell
Cell: a = 5.544 Å, b = 11.039 Å, c = 4.134 Å
Tb ×4 at 0.1866 0.8624 0.5000
Ni ×2 at 0.0000 0.5000 0.0000
B ×4 at 0.3740 0.5407 0.0000
B ×4 at 0.3405 0.6984 0.0000
B ×4 at 0.0291 0.6869 0.0000
B ×8 at 0.2003 0.6141 0.3011
Volume 126.5 Å³ per formula unit, formation energy -7.04 eV per formula unit

---

### Tb3Ni19B10
Space group C2/m (No. 12), 64 atoms in the conventional cell
Cell: a = 13.112 Å, b = 8.708 Å, c = 5.761 Å, β = 91.32 °
Tb ×2 at 0.5000 0.5000 0.5000
Tb ×4 at 0.1252 0.5000 0.8852
Ni ×2 at 0.5000 0.5000 0.0000
Ni ×4 at 0.1236 0.5000 0.3743
Ni ×4 at 0.6627 0.5000 0.2022
Ni ×4 at 0.6824 0.5000 0.7712
Ni ×8 at 0.2187 0.2641 0.1982
Ni ×8 at 0.8724 0.2494 0.4275
Ni ×8 at 0.0300 0.7411 0.1987
B ×4 at 0.0000 0.3859 0.5000
B ×8 at 0.2547 0.3967 0.5255
B ×8 at 0.1178 0.8174 0.9301
Volume 328.8 Å³ per formula unit, formation energy -13.09 eV per formula unit

---

### Tb2Ni10B5
Space group Pbca (No. 61), 136 atoms in the conventional cell
Cell: a = 9.000 Å, b = 9.463 Å, c = 17.544 Å
Tb ×8 at 0.1247 0.8588 0.7784
Tb ×8 at 0.2195 0.8863 0.9795
Ni ×8 at 0.1205 0.9614 0.2267
Ni ×8 at 0.1263 0.1760 0.7370
Ni ×8 at 0.0786 0.8867 0.5157
Ni ×8 at 0.1620 0.7818 0.1278
Ni ×8 at 0.1781 0.9936 0.6313
Ni ×8 at 0.2299 0.8924 0.3655
Ni ×8 at 0.0895 0.1468 0.3495
Ni ×8 at 0.0442 0.0223 0.0962
Ni ×8 at 0.0449 0.2180 0.5983
Ni ×8 at 0.0803 0.1660 0.9683
B ×8 at 0.9769 0.0638 0.6765
B ×8 at 0.1670 0.1500 0.1667
B ×8 at 0.0477 0.1412 0.8451
B ×8 at 0.2128 0.1480 0.0611
B ×8 at 0.0380 0.9812 0.4180
Volume 186.8 Å³ per formula unit, formation energy -7.45 eV per formula unit

---

### Tb4NiB13
Space group P4/mnc (No. 128), 36 atoms in the conventional cell
Cell: a = 7.309 Å, c = 6.914 Å
Tb ×8 at 0.1849 0.6794 0.5000
Ni ×2 at 0.0000 0.0000 0.5000
B ×2 at 0.0000 0.0000 0.0000
B ×8 at 0.4079 0.9079 0.2500
B ×16 at 0.0400 0.1702 0.2443
Volume 184.7 Å³ per formula unit, formation energy -9.12 eV per formula unit
Same arrangement of atoms: Y4CoB13, Tm4CoB13, Er4CoB13, Dy4NiB13